# Crystal structures (computed, machine-learned potential, ±5 kJ/mol per atom)

SmFe12N
Space group I4/mmm (No. 139), 28 atoms in the conventional cell
Cell: a = 8.527 Å, c = 4.810 Å
Sm ×2 at 0.5000 0.5000 0.0000; neighbours 2 N at 2.40 Å, 20 Fe at 3.08–3.25 Å
Fe ×8 at 0.6393 0.0000 0.5000; neighbours 13 Fe at 2.38–2.93 Å, 1 Sm at 3.08 Å
Fe ×8 at 0.2500 0.2500 0.2500; neighbours 10 Fe at 2.40–2.62 Å, 2 Sm at 3.25 Å
Fe ×8 at 0.2254 0.0000 0.0000; neighbours 1 N at 1.92 Å, 10 Fe at 2.46–2.72 Å, 2 Sm at 3.08 Å
N ×2 at 0.0000 0.0000 0.0000; neighbours 4 Fe at 1.92 Å, 2 Sm at 2.40 Å
Volume 174.9 Å³ per formula unit, formation energy -105 kJ/mol

SmFe11TiN
Space group Imm2 (No. 44), 28 atoms in the conventional cell
Cell: a = 4.825 Å, b = 8.630 Å, c = 8.559 Å
Sm ×2 at 0.5000 0.0000 0.5061; neighbours 2 N at 2.41 Å, 19 Fe at 3.00–3.31 Å, 1 Ti at 3.19 Å
Ti ×2 at 0.5000 0.0000 0.1338; neighbours 13 Fe at 2.37–2.93 Å, 1 Sm at 3.19 Å
Fe ×2 at 0.0000 0.0000 0.7265; neighbours 1 N at 1.93 Å, 10 Fe at 2.47–2.74 Å, 2 Sm at 3.06 Å
Fe ×2 at 0.0000 0.0000 0.2769; neighbours 1 N at 1.92 Å, 8 Fe at 2.49–2.69 Å, 2 Ti at 2.71 Å, 2 Sm at 3.11 Å
Fe ×4 at 0.5000 0.2784 0.9976; neighbours 1 N at 1.91 Å, 9 Fe at 2.44–2.74 Å, 1 Ti at 2.67 Å, 2 Sm at 3.08 Å
Fe ×8 at 0.7490 0.2479 0.7508; neighbours 9 Fe at 2.40–2.64 Å, 1 Ti at 2.68 Å, 2 Sm at 3.23–3.31 Å
Fe ×2 at 0.5000 0.0000 0.8572; neighbours 1 Ti at 2.37 Å, 12 Fe at 2.62–2.96 Å, 1 Sm at 3.00 Å
Fe ×4 at 0.0000 0.8596 0.9998; neighbours 11 Fe at 2.42–2.96 Å, 2 Ti at 2.93 Å, 1 Sm at 3.10 Å
N ×2 at 0.0000 0.0000 0.5015; neighbours 4 Fe at 1.91 Å, 2 Sm at 2.41 Å
Volume 178.2 Å³ per formula unit, formation energy -182 kJ/mol

SmFe10V2N
Space group Immm (No. 71), 28 atoms in the conventional cell
Cell: a = 4.800 Å, b = 8.567 Å, c = 8.580 Å
Sm ×2 at 0.0000 0.0000 0.5000; neighbours 2 N at 2.40 Å, 18 Fe at 3.07–3.26 Å, 2 V at 3.09 Å
V ×4 at 0.5000 0.1392 0.0000; neighbours 1 V at 2.38 Å, 12 Fe at 2.63–2.93 Å, 1 Sm at 3.09 Å
Fe ×4 at 0.5000 0.0000 0.2756; neighbours 1 N at 1.93 Å, 8 Fe at 2.46–2.72 Å, 2 V at 2.65 Å, 2 Sm at 3.08 Å
Fe ×4 at 0.0000 0.7239 0.0000; neighbours 1 N at 1.92 Å, 8 Fe at 2.47–2.72 Å, 2 V at 2.67 Å, 2 Sm at 3.07 Å
Fe ×8 at 0.7500 0.2500 0.7500; neighbours 8 Fe at 2.40–2.63 Å, 2 V at 2.63 Å, 2 Sm at 3.26 Å
Fe ×4 at 0.0000 0.0000 0.8605; neighbours 9 Fe at 2.39–2.67 Å, 4 V at 2.93 Å, 1 Sm at 3.09 Å
N ×2 at 0.0000 0.5000 0.0000; neighbours 4 Fe at 1.92 Å, 2 Sm at 2.40 Å
Volume 176.4 Å³ per formula unit, formation energy -138 kJ/mol

FeSnN
Space group P6_3mc (No. 186), 6 atoms in the conventional cell
Cell: a = 3.006 Å, c = 11.766 Å
Fe ×2 at 0.6667 0.3333 0.7272; neighbours 3 N at 1.81 Å
Sn ×2 at 0.0000 0.0000 0.4326; neighbours 6 Sn at 3.01 Å
N ×2 at 0.3333 0.6667 0.6849; neighbours 3 Fe at 1.81 Å
Volume 46.0 Å³ per formula unit, formation energy 93 kJ/mol
Same arrangement of atoms: SnOsN